## Crystal structures of LiMoP4O13 (computed, from a machine-learned potential, ±7 meV/atom)

A) P2_12_12_1, 233.4 Å³ per formula unit, energy above the lowest 0 meV/atom
   Li: 4 O at 1.99–2.11 Å
   Mo: 6 O at 1.85–2.01 Å
   P: 4 O at 1.45–1.60 Å
   O: 1 to 2 P at 1.45–1.60 Å, 0 to 1 Li at 1.99–2.11 Å, 0 to 1 Mo at 1.85–2.01 Å

B) P1, 259.2 Å³ per formula unit, energy above the lowest 15 meV/atom
   Li: 3 to 4 O at 1.83–2.04 Å
   Mo: 6 O at 1.87–1.99 Å
   P: 4 O at 1.44–1.63 Å
   O: 1 to 2 P at 1.44–1.63 Å, 0 to 1 Mo at 1.87–1.99 Å, 0 to 1 Li at 1.83–2.04 Å

---

## Average Li voltages between lowest structures, 0 K (±0.16 V)

composition without Li,step,Li per unit of it,voltage against Li metal (V)
MoP5O15,LiMoP5O15 to Li2MoP5O15,1 to 2,4.04
Mo2PO8,Mo2PO8 to LiMo2PO8,0 to 1,3.52
Mo2P2O11,Mo2P2O11 to LiMo2P2O11,0 to 1,3.79

---

## Relaxed crystal structure (±0.03 eV per atom)

Mo3P4O16
Space group P1 (No. 1), 69 atoms in the conventional cell
Cell: a = 7.033 Å, b = 8.996 Å, c = 13.413 Å, α = 91.07 °, β = 90.99 °, γ = 90.50 °
Mo: neighbours 5 to 6 O at 1.85–2.35 Å, 0 to 1 Mo at 2.45–2.50 Å
P: neighbours 4 O at 1.44–1.70 Å
O: neighbours 1 P at 1.44–1.70 Å, 0 to 2 Mo at 1.85–2.35 Å
Volume 282.8 Å³ per formula unit, formation energy -47.86 eV per formula unit

---

## Crystal structures of Li3MoP2O8 (±2 kcal/mol)

A) C2/m, 138.1 Å³ per formula unit, energy above the lowest 0.0 kcal/mol; a = 8.259 Å, b = 5.470 Å, c = 6.115 Å, β = 90.1 °
   Li: 4 to 6 O at 1.90–2.20 Å
   Mo: 6 O at 2.10–2.12 Å
   P: 4 O at 1.50–1.56 Å
   O: 1 P at 1.50–1.56 Å, 1 to 2 Li at 1.90–2.20 Å, 0 to 1 Mo at 2.10–2.12 Å

B) P2_1/c, 138.5 Å³ per formula unit, energy above the lowest 1.6 kcal/mol; a = 4.956 Å, b = 18.015 Å, c = 7.775 Å, β = 127.0 °
   Li: 4 to 5 O at 1.96–2.29 Å
   Mo: 6 O at 2.09–2.14 Å
   P: 4 O at 1.50–1.56 Å
   O: 1 P at 1.50–1.56 Å, 1 to 3 Li at 1.96–2.29 Å, 0 to 1 Mo at 2.09–2.14 Å

C) P2_1/c, 138.5 Å³ per formula unit, energy above the lowest 1.9 kcal/mol; a = 4.894 Å, b = 8.927 Å, c = 7.756 Å, β = 125.2 °
   Li: 4 to 5 O at 1.98–2.32 Å
   Mo: 6 O at 2.09–2.14 Å
   P: 4 O at 1.51–1.56 Å
   O: 1 P at 1.51–1.56 Å, 1 to 3 Li at 1.98–2.32 Å, 0 to 1 Mo at 2.09–2.14 Å

---

## Crystal structures of MoP2O8 (±1.7 kcal/mol)

a) Pnma, 132.5 Å³ per formula unit, relative energy 13.5 kcal/mol; a = 10.512 Å, b = 5.197 Å, c = 9.702 Å
   Mo: 6 O at 1.66–2.12 Å
   P: 4 O at 1.45–1.59 Å
   O: 0 to 2 P at 1.45–1.59 Å, 0 to 1 Mo at 1.66–2.12 Å

b) P2_12_12, 137.4 Å³ per formula unit, relative energy 0.0 kcal/mol; a = 4.877 Å, b = 7.360 Å, c = 7.656 Å
   Mo: 6 O at 1.68–2.25 Å
   P: 4 O at 1.48–1.58 Å
   O: 0 to 2 P at 1.48–1.58 Å, 0 to 1 Mo at 1.68–2.25 Å

c) P2_1/c, 145.9 Å³ per formula unit, relative energy 16.6 kcal/mol; a = 9.774 Å, b = 11.382 Å, c = 16.961 Å, β = 111.8 °
   Mo: 6 O at 1.66–2.19 Å
   P: 4 O at 1.45–1.62 Å
   O: 0 to 2 P at 1.45–1.62 Å, 0 to 1 Mo at 1.66–2.19 Å

---

## Crystal structures of LiMoPO5 (±1.2 kcal/mol)

a) P2_1/m, 87.9 Å³ per formula unit, energy above the lowest 2.8 kcal/mol; a = 7.311 Å, b = 6.533 Å, c = 7.359 Å, β = 90.0 °
   Li: 6 O at 2.04–2.27 Å
   Mo: 6 O at 1.86–2.12 Å
   P: 4 O at 1.52–1.54 Å
   O: 0 to 1 P at 1.52–1.54 Å, 1 to 2 Mo at 1.86–2.12 Å, 0 to 2 Li at 2.04–2.27 Å
b) P-1, 89.6 Å³ per formula unit, energy above the lowest 0.0 kcal/mol; a = 7.020 Å, b = 7.231 Å, c = 7.905 Å, α = 90.1 °, β = 92.2 °, γ = 116.5 °
   Li: 5 O at 1.96–2.33 Å
   Mo: 6 O at 1.84–2.13 Å
   P: 4 O at 1.52–1.55 Å
   O: 0 to 1 P at 1.52–1.55 Å, 0 to 2 Li at 1.96–2.33 Å, 1 to 2 Mo at 1.84–2.13 Å
c) P2_1, 110.8 Å³ per formula unit, energy above the lowest 12.4 kcal/mol; a = 6.461 Å, b = 10.606 Å, c = 12.937 Å, β = 90.3 °
   Li: 3 to 4 O at 1.93–2.26 Å
   Mo: 6 O at 1.81–2.15 Å
   P: 4 O at 1.50–1.56 Å
   O: 0 to 1 P at 1.50–1.56 Å, 0 to 2 Li at 1.93–2.26 Å, 1 to 2 Mo at 1.81–2.15 Å